Relaxed crystal structures (calculated, from a machine-learned potential, ±0.05 eV/atom)

### CoPrO3
Space group Pm-3m (No. 221), 5 atoms in the conventional cell
Cell: a = 3.743 Å
Pr ×1 at 0.5000 0.5000 0.5000; neighbours 12 O at 2.65 Å
Co ×1 at 0.0000 0.0000 0.0000; neighbours 6 O at 1.87 Å
O ×3 at 0.5000 0.0000 0.0000; neighbours 2 Co at 1.87 Å, 4 Pr at 2.65 Å
Volume 52.4 Å³ per formula unit, formation energy −2.481 eV/atom
Same arrangement of atoms: KHgF3, CoPaO3, BaCuO3, CsTlF3

---

### ErNiSi
Space group Pnma (No. 62), 12 atoms in the conventional cell
Cell: a = 6.760 Å, b = 4.133 Å, c = 7.075 Å
Er ×4 at 0.4924 0.7500 0.7965; neighbours 6 Ni at 2.84–3.12 Å, 6 Si at 2.88–3.01 Å, 8 Er at 3.44–4.68 Å
Si ×4 at 0.8045 0.7500 0.0895; neighbours 4 Ni at 2.39–2.59 Å, 6 Er at 2.88–3.01 Å
Ni ×4 at 0.6876 0.7500 0.4194; neighbours 4 Si at 2.39–2.59 Å, 6 Er at 2.84–3.12 Å
Volume 49.4 Å³ per formula unit, formation energy −0.866 eV/atom

---

### Mg14HfSbO16
Space group P1 (No. 1), 32 atoms in the conventional cell
Cell: a = 4.094 Å, b = 8.485 Å, c = 10.852 Å, α = 82.04 °, β = 89.52 °, γ = 89.99 °
Hf ×1 at 0.9927 0.5015 0.4814; neighbours 6 O at 2.05–2.11 Å
Mg ×1 at 0.9907 0.9926 0.4959; neighbours 6 O at 1.97–2.22 Å
Mg ×1 at 0.9991 0.5447 0.0572; neighbours 5 O at 1.90–2.53 Å
Mg ×1 at 0.4962 0.0218 0.2849; neighbours 6 O at 1.96–2.31 Å
Mg ×1 at 0.4832 0.9717 0.6992; neighbours 5 O at 2.05–2.27 Å
Mg ×1 at 0.4962 0.5493 0.2551; neighbours 6 O at 1.98–2.59 Å
Mg ×1 at 0.4883 0.4558 0.6945; neighbours 5 O at 2.03–2.14 Å
Mg ×1 at 0.5014 0.2981 0.0911; neighbours 5 O at 1.94–2.20 Å
Mg ×1 at 0.4925 0.2324 0.4855; neighbours 6 O at 2.00–2.27 Å
Mg ×1 at 0.5001 0.6850 0.9049; neighbours 4 O at 2.01–2.17 Å
Mg ×1 at 0.4932 0.7616 0.4949; neighbours 6 O at 1.99–2.25 Å
Mg ×1 at 0.9973 0.2610 0.2736; neighbours 6 O at 1.95–2.44 Å
Mg ×1 at 0.9885 0.2045 0.6956; neighbours 5 O at 2.03–2.23 Å
Mg ×1 at 0.9964 0.8038 0.2657; neighbours 4 O at 1.99–2.18 Å
Mg ×1 at 0.9913 0.7155 0.7110; neighbours 6 O at 1.94–2.30 Å
Sb ×1 at 0.2006 0.9486 0.0061; neighbours 1 O at 1.97 Å
O ×1 at 0.9996 0.3194 0.0938; neighbours 4 Mg at 1.90–2.06 Å
O ×1 at 0.9925 0.2554 0.4882; neighbours 5 Mg at 2.06–2.32 Å, 1 Hf at 2.08 Å
O ×1 at 0.9934 0.6577 0.8906; neighbours 4 Mg at 1.93–2.10 Å
O ×1 at 0.9933 0.7372 0.5059; neighbours 1 Hf at 2.05 Å, 4 Mg at 2.06–2.21 Å
O ×1 at 0.4966 0.2858 0.2948; neighbours 6 Mg at 2.06–2.26 Å
O ×1 at 0.4888 0.2183 0.6853; neighbours 5 Mg at 2.03–2.15 Å
O ×1 at 0.4982 0.7746 0.3059; neighbours 5 Mg at 2.04–2.11 Å
O ×1 at 0.4913 0.7032 0.7032; neighbours 6 Mg at 2.05–2.27 Å
O ×1 at 0.4939 0.0683 0.1024; neighbours 2 Mg at 1.94–1.96 Å, 1 Sb at 1.97 Å
O ×1 at 0.4902 0.9949 0.5000; neighbours 6 Mg at 1.99–2.31 Å
O ×1 at 0.4995 0.5502 0.0726; neighbours 5 Mg at 1.98–2.12 Å
O ×1 at 0.4925 0.4978 0.4956; neighbours 2 Hf at 2.05 Å, 4 Mg at 2.14–2.59 Å
O ×1 at 0.9945 0.0228 0.3124; neighbours 5 Mg at 1.97–2.07 Å
O ×1 at 0.9833 0.9676 0.6847; neighbours 5 Mg at 2.03–2.12 Å
O ×1 at 0.9961 0.5449 0.2899; neighbours 1 Hf at 2.06 Å, 5 Mg at 2.08–2.53 Å
O ×1 at 0.9888 0.4539 0.6779; neighbours 4 Mg at 2.05–2.30 Å, 1 Hf at 2.11 Å
Volume 373.3 Å³ per formula unit, formation energy −2.811 eV/atom

---

### LiMo8P8O44
Space group P1 (No. 1), 61 atoms in the conventional cell
Cell: a = 9.708 Å, b = 9.711 Å, c = 9.964 Å, α = 67.85 °, β = 67.68 °, γ = 81.61 °
Li: neighbours 6 O at 2.05–2.38 Å
Mo: neighbours 6 O at 1.64–2.34 Å
P: neighbours 4 O at 1.49–1.59 Å
O: neighbours 1 to 2 Mo at 1.64–2.34 Å, 0 to 1 Li at 2.05–2.38 Å, 0 to 1 P at 1.49–1.59 Å
Volume 804.8 Å³ per formula unit, formation energy −2.199 eV/atom


Relaxed crystal structures (±5 kJ/mol per atom)

ErFe2Co2B
Space group Cmm2 (No. 35), 24 atoms in the conventional cell
Cell: a = 5.049 Å, b = 8.608 Å, c = 6.956 Å
Er ×2 at 0.5000 0.0000 0.9982; neighbours 10 Co at 2.87–3.20 Å, 8 Fe at 3.18–3.22 Å, 2 Er at 3.42–3.53 Å
Er ×2 at 0.5000 0.0000 0.5058; neighbours 6 B at 2.85–2.91 Å, 4 Co at 2.87 Å, 8 Fe at 2.93–2.96 Å, 2 Er at 3.42–3.53 Å
Fe ×2 at 0.5000 0.5000 0.7196; neighbours 2 B at 2.10 Å, 6 Co at 2.41–2.50 Å, 4 Er at 2.93–3.18 Å, 1 Fe at 3.03 Å
Fe ×4 at 0.7500 0.7500 0.2836; neighbours 2 B at 2.10 Å, 3 Co at 2.46–2.97 Å, 4 Fe at 2.49–2.52 Å, 4 Er at 2.93–3.19 Å
Fe ×2 at 0.5000 0.5000 0.2845; neighbours 2 B at 2.10 Å, 2 Co at 2.45 Å, 5 Fe at 2.49–3.03 Å, 4 Er at 2.96–3.22 Å
Co ×4 at 0.5000 0.3334 0.9989; neighbours 4 Fe at 2.41–2.46 Å, 5 Co at 2.47–2.90 Å, 3 Er at 2.87–2.90 Å
Co ×4 at 0.2500 0.2500 0.7112; neighbours 2 B at 2.05 Å, 4 Co at 2.47–2.52 Å, 3 Fe at 2.50–2.97 Å, 4 Er at 2.87–3.20 Å
B ×4 at 0.5000 0.3310 0.5023; neighbours 2 Co at 2.05 Å, 4 Fe at 2.10 Å, 3 Er at 2.85–2.91 Å
Volume 75.6 Å³ per formula unit, formation energy -133 kJ/mol

TbCuSi
Space group P-6m2 (No. 187), 3 atoms in the conventional cell
Cell: a = 4.094 Å, c = 3.840 Å
Tb ×1 at 0.0000 0.0000 0.5000; neighbours 6 Cu at 3.05 Å, 6 Si at 3.05 Å, 8 Tb at 3.84–4.09 Å
Cu ×1 at 0.3333 0.6667 0.0000; neighbours 3 Si at 2.36 Å, 6 Tb at 3.05 Å
Si ×1 at 0.6667 0.3333 0.0000; neighbours 3 Cu at 2.36 Å, 6 Tb at 3.05 Å
Volume 55.7 Å³ per formula unit, formation energy -191 kJ/mol